## Crystal structure (computed, ±0.03 eV per atom)

SrLaMnNbO6
Space group Pc (No. 7), 20 atoms in the conventional cell
Cell: a = 5.648 Å, b = 5.766 Å, c = 9.797 Å, β = 125.13 °
Sr ×2 at 0.7436 0.2871 0.2508; neighbours 10 O at 2.48–3.29 Å
La ×2 at 0.2639 0.2000 0.7532; neighbours 10 O at 2.39–3.37 Å
Mn ×2 at 0.5027 0.2549 0.5013; neighbours 6 O at 2.15–2.18 Å
Nb ×2 at 0.0013 0.2545 0.0008; neighbours 6 O at 1.97–2.00 Å
O ×2 at 0.7515 0.0213 0.4549; neighbours 1 Nb at 2.00 Å, 1 Mn at 2.17 Å, 1 Sr at 2.50 Å, 2 La at 2.62–2.87 Å
O ×2 at 0.2352 0.4614 0.5480; neighbours 1 Nb at 1.98 Å, 1 Mn at 2.17 Å, 1 La at 2.44 Å, 2 Sr at 2.78–2.81 Å
O ×2 at 0.6680 0.5564 0.4535; neighbours 1 Nb at 1.99 Å, 1 Mn at 2.15 Å, 1 La at 2.42 Å, 2 Sr at 2.74–2.84 Å
O ×2 at 0.3135 0.9514 0.5376; neighbours 1 Nb at 1.98 Å, 1 Mn at 2.18 Å, 1 Sr at 2.51 Å, 2 La at 2.70–2.78 Å
O ×2 at 0.1655 0.7774 0.7394; neighbours 1 Nb at 1.97 Å, 1 Mn at 2.15 Å, 2 Sr at 2.48–3.22 Å, 2 La at 2.49–3.37 Å
O ×2 at 0.8548 0.7256 0.2606; neighbours 1 Nb at 2.00 Å, 1 Mn at 2.15 Å, 2 La at 2.39–3.32 Å, 2 Sr at 2.59–3.29 Å
Volume 130.5 Å³ per formula unit, formation energy -31.57 eV per formula unit

---

## Crystal structure (±0.03 eV/atom)

LaNd3Mn4O12
Space group Pm (No. 6), 20 atoms in the conventional cell
Cell: a = 5.413 Å, b = 7.546 Å, c = 5.831 Å, β = 90.04 °
La ×1 at 0.4866 0.5000 0.4341; neighbours 9 O at 2.41–3.11 Å
Nd ×1 at 0.0136 0.5000 0.9292; neighbours 9 O at 2.35–3.16 Å
Nd ×1 at 0.5139 0.0000 0.5728; neighbours 9 O at 2.35–3.19 Å
Nd ×1 at 0.9863 0.0000 0.0702; neighbours 9 O at 2.35–3.17 Å
Mn ×2 at 0.0004 0.2478 0.5007; neighbours 6 O at 1.91–2.22 Å
Mn ×2 at 0.4991 0.7508 0.9999; neighbours 6 O at 1.92–2.22 Å
O ×1 at 0.5902 0.5000 0.0165; neighbours 2 Mn at 1.96 Å, 2 Nd at 2.35–3.16 Å, 1 La at 2.50 Å
O ×1 at 0.9205 0.5000 0.5245; neighbours 2 Mn at 1.96 Å, 2 La at 2.41–3.11 Å, 1 Nd at 2.41 Å
O ×1 at 0.4092 0.0000 0.9772; neighbours 2 Mn at 1.95 Å, 3 Nd at 2.35–3.17 Å
O ×1 at 0.0935 0.0000 0.4724; neighbours 2 Mn at 1.94 Å, 3 Nd at 2.35–3.19 Å
O ×2 at 0.2089 0.2948 0.1783; neighbours 2 Mn at 1.92–2.22 Å, 2 Nd at 2.37–2.61 Å, 1 La at 2.62 Å
O ×2 at 0.2854 0.7102 0.6858; neighbours 2 Mn at 1.91–2.19 Å, 1 La at 2.42 Å, 2 Nd at 2.59 Å
O ×2 at 0.7871 0.7967 0.8178; neighbours 2 Mn at 1.92–2.21 Å, 3 Nd at 2.38–2.63 Å
O ×2 at 0.7122 0.2021 0.3190; neighbours 2 Mn at 1.92–2.22 Å, 2 Nd at 2.38–2.58 Å, 1 La at 2.65 Å
Volume 238.2 Å³ per formula unit, formation energy -3.001 eV/atom